## Relaxed crystal structures (calculated, ±0.05 eV/atom)

### LiSc2Ga
Space group Fm-3m (No. 225), 16 atoms in the conventional cell
Cell: a = 6.727 Å
Li ×4 at 0.0000 0.5000 0.0000
Sc ×8 at 0.2500 0.2500 0.7500
Ga ×4 at 0.0000 0.5000 0.5000
Volume 76.1 Å³ per formula unit, formation energy -0.364 eV/atom
Same arrangement of atoms: Tc2GeSb, Yb2CdGa, Tm2AgHg, Ba2AgSb

---

### LiScGa2
Space group P4/mmm (No. 123), 4 atoms in the conventional cell
Cell: a = 4.468 Å, c = 3.429 Å
Li ×1 at 0.5000 0.5000 0.5000
Sc ×1 at 0.0000 0.0000 0.5000
Ga ×2 at 0.5000 0.0000 0.0000
Volume 68.4 Å³ per formula unit, formation energy -0.486 eV/atom

---

### LiGaSi
Space group F-43m (No. 216), 12 atoms in the conventional cell
Cell: a = 5.832 Å
Li ×4 at 0.5000 0.0000 0.5000
Ga ×4 at 0.7500 0.7500 0.2500
Si ×4 at 0.0000 0.0000 0.5000
Volume 49.6 Å³ per formula unit, formation energy -0.172 eV/atom
Same arrangement of atoms: VRhSn, MnCoTe, TiPdSn, CoTlBi

---

### LiSm2Ga
Space group Fm-3m (No. 225), 16 atoms in the conventional cell
Cell: a = 7.273 Å
Li ×4 at 0.5000 0.0000 0.5000
Sm ×8 at 0.7500 0.7500 0.2500
Ga ×4 at 0.5000 0.0000 0.0000
Volume 96.2 Å³ per formula unit, formation energy -0.335 eV/atom
Same arrangement of atoms: Ac2AuZn, Ba2AgSb, Tc2GeSb, Sr2AuAs

---

### LiSr2Ga
Space group P4/mmm (No. 123), 4 atoms in the conventional cell
Cell: a = 5.617 Å, c = 3.978 Å
Sr ×2 at 0.0000 0.5000 0.5000
Li ×1 at 0.0000 0.0000 0.0000
Ga ×1 at 0.5000 0.5000 0.0000
Volume 125.5 Å³ per formula unit, formation energy -0.182 eV/atom
Same arrangement of atoms: Ca2HgTl, Ca2InPb, LiSc2Al, Ca2ZnTl

---

### Li7Ga24Te40
Space group P1 (No. 1), 71 atoms in the conventional cell
Cell: a = 10.137 Å, b = 10.159 Å, c = 20.362 Å, α = 90.42 °, β = 90.12 °, γ = 90.00 °
Li: neighbours 3 to 6 Te at 2.64–3.31 Å
Ga: neighbours 4 Te at 2.57–2.70 Å
Te: neighbours 2 to 3 Ga at 2.57–2.70 Å, 0 to 2 Li at 2.64–3.31 Å
Volume 2096.7 Å³ per formula unit, formation energy -0.524 eV/atom